Relaxed crystal structure (computed, ±1.2 kcal/mol per atom)

### CrNiSb
Space group F-43m (No. 216), 12 atoms in the conventional cell
Cell: a = 5.858 Å
Cr ×4 at 0.0000 0.0000 0.5000
Ni ×4 at 0.7500 0.2500 0.2500
Sb ×4 at 0.0000 0.5000 0.5000
Volume 50.2 Å³ per formula unit, formation energy -6 kcal/mol